## Reaction energies between solids at 0 K (calculated)

Ag2O + 2 V2O5 → Ag2V4O11   −22 ± 7 kcal/mol
Fe2O3 + 4 Rb2O → Rb8Fe2O7   −98 ± 7 kcal/mol
TiO2 + Y2O3 → Y2TiO5   −14 ± 3 kcal/mol
3 CsCl + ZnCl2 → Cs3ZnCl5   −18 ± 1.5 kcal/mol
Re2O7 + Cs2O → 2 CsReO4   −150 ± 5 kcal/mol
BaF2 + InF3 → BaInF5   −6 ± 1.2 kcal/mol
Nb2O5 + 3 SO3 → Nb2S3O14   −49 ± 10 kcal/mol
La2O3 + HfO2 → La2HfO5   −7 ± 3 kcal/mol
ZrF4 + MgF2 → MgZrF6   0 ± 1.3 kcal/mol
2 BaF2 + CoF2 → Ba2CoF6   1 ± 1.5 kcal/mol

---

Sb2Se3 + Bi2Se3 = 2 BiSbSe3
Formation energies (kJ/mol): Sb2Se3 -134; Bi2Se3 -147; BiSbSe3 -140.
ΔE = 2×(-140) − 1×(-134) − 1×(-147) = 1 ± 30 kJ/mol

2 Li2O + CrO3 = Li4CrO5
Formation energies (kJ/mol): Li2O -601.0; CrO3 -586.6; Li4CrO5 -1960.3.
ΔE = 1×(-1960.3) − 2×(-601.0) − 1×(-586.6) ≈ -172 ± 16 kJ/mol

4 TiO2 + K2O = K2Ti4O9
Formation energies (kJ/mol): TiO2 -948.7; K2O -350.1; K2Ti4O9 -4479.8.
ΔE = 1×(-4479.8) − 4×(-948.7) − 1×(-350.1) ≈ -335 ± 20 kJ/mol

---

PCl5 + TaCl5 ⟶ TaPCl10   -0.69 ± 0.09 eV
CaF2 + PdF4 ⟶ CaPdF6   -0.66 ± 0.06 eV

---

As2O3 + 2 PbO → Pb2As2O5   -16 ± 3 kcal/mol
4 MgO + 3 N2O5 → Mg4N6O19   -56 ± 20 kcal/mol
3 Li2O + 7 Fe2O3 → 2 Li3Fe7O12   21 ± 15 kcal/mol
3 TlBr + PdBr2 → Tl3PdBr5   -3 ± 1.5 kcal/mol
CdSe + 2 Tm2Se3 → CdTm4Se7   10 ± 8 kcal/mol
Ta2O5 + 4 CaO → Ca4Ta2O9   -66 ± 6 kcal/mol
2 BaCl2 + TmCl3 → Ba2TmCl7   -6 ± 1.7 kcal/mol
Ga2Se3 + 2 Cs2Se → Cs4Ga2Se5   -58 ± 8 kcal/mol